# Crystal structures of Y2MnCrO6 (calculated, from a machine-learned potential, ±7 meV/atom)

1) P2_1/c, 109.7 Å³ per formula unit, energy above the lowest 0 meV/atom; a = 7.438 Å, b = 5.231 Å, c = 5.641 Å, β = 90.5 °
   Y (0.250, 0.518, 0.076): 9 O at 2.23–3.16 Å
   Mn (0.500, 0.500, 0.500): 6 O at 1.89–2.15 Å
   Cr (0.000, 0.000, 0.000): 6 O at 1.96–2.02 Å
   O (0.054, 0.808, 0.303): 2 Cr at 2.00–2.02 Å, 3 Y at 2.30–2.61 Å
   O (0.555, 0.202, 0.676): 2 Mn at 1.89–2.15 Å, 3 Y at 2.26–2.60 Å
   O (0.250, 0.390, 0.463): 1 Mn at 1.95 Å, 1 Cr at 1.96 Å, 3 Y at 2.23–3.16 Å
2) P2_1/c, 109.4 Å³ per formula unit, energy above the lowest 12 meV/atom; a = 5.263 Å, b = 5.647 Å, c = 9.013 Å, β = 125.2 °
   Y (0.231, 0.075, 0.749): 9 O at 2.25–3.17 Å
   Mn (0.500, 0.000, 0.500): 6 O at 1.90–2.10 Å
   Cr (0.000, 0.500, 0.500): 6 O at 1.95–2.02 Å
   O (0.753, 0.315, 0.557): 1 Cr at 1.95 Å, 1 Mn at 2.10 Å, 3 Y at 2.25–2.61 Å
   O (0.137, 0.195, 0.448): 1 Mn at 2.01 Å, 1 Cr at 2.02 Å, 3 Y at 2.29–2.56 Å
   O (0.363, 0.463, 0.755): 1 Mn at 1.90 Å, 1 Cr at 1.98 Å, 3 Y at 2.25–3.17 Å